Relaxed crystal structures (calculated, ±5 kJ/mol per atom)

YbCdSn
Space group P-62m (No. 189), 9 atoms in the conventional cell
Cell: a = 7.568 Å, c = 4.625 Å
Yb ×3 at 0.0000 0.4240 0.0000
Cd ×3 at 0.0000 0.7494 0.5000
Sn ×2 at 0.3333 0.6667 0.5000
Sn ×1 at 0.0000 0.0000 0.0000
Volume 76.5 Å³ per formula unit, formation energy -168 kJ/mol
Same arrangement of atoms: CaAgP, MgErGa, MgLaTl, GdAgSi

---

Sr5Cd3
Space group I4/mcm (No. 140), 32 atoms in the conventional cell
Cell: a = 8.679 Å, c = 16.387 Å
Sr ×4 at 0.0000 0.0000 0.0000
Sr ×16 at 0.1687 0.6687 0.1472
Cd ×4 at 0.0000 0.0000 0.2500
Cd ×8 at 0.3782 0.8782 0.0000
Volume 308.6 Å³ per formula unit, formation energy -163 kJ/mol
Same arrangement of atoms: Ca5Hg3, Yb5Ag3, Eu5Ge3, Tb5Ga3

---

Sr4Cd11
Space group P1 (No. 1), 30 atoms in the conventional cell
Cell: a = 7.517 Å, b = 9.511 Å, c = 11.999 Å, α = 88.71 °, β = 78.92 °, γ = 79.76 °
Sr ×1 at 0.5573 0.0305 0.1291
Sr ×1 at 0.8845 0.8241 0.8209
Sr ×1 at 0.5428 0.3527 0.5661
Sr ×1 at 0.9877 0.4701 0.6672
Sr ×1 at 0.9530 0.4893 0.3229
Sr ×1 at 0.4082 0.6713 0.3264
Sr ×1 at 0.3503 0.1732 0.8561
Sr ×1 at 0.1367 0.8407 0.0653
Cd ×1 at 0.9043 0.1400 0.9504
Cd ×1 at 0.6717 0.6965 0.5373
Cd ×1 at 0.4311 0.8147 0.7965
Cd ×1 at 0.7766 0.1715 0.3203
Cd ×1 at 0.8126 0.8523 0.3228
Cd ×1 at 0.8325 0.1579 0.7188
Cd ×1 at 0.9867 0.4649 0.9655
Cd ×1 at 0.3165 0.4364 0.0870
Cd ×1 at 0.5442 0.6612 0.9861
Cd ×1 at 0.6577 0.3824 0.8823
Cd ×1 at 0.0260 0.2030 0.4868
Cd ×1 at 0.0967 0.2014 0.1269
Cd ×1 at 0.7831 0.6861 0.1270
Cd ×1 at 0.4522 0.0255 0.4236
Cd ×1 at 0.6885 0.3801 0.1425
Cd ×1 at 0.2910 0.6904 0.6186
Cd ×1 at 0.3112 0.5391 0.8310
Cd ×1 at 0.3659 0.3146 0.3283
Cd ×1 at 0.2128 0.0125 0.6453
Cd ×1 at 0.9986 0.8364 0.5178
Cd ×1 at 0.6193 0.9874 0.6250
Cd ×1 at 0.1504 0.9938 0.3063
Volume 414.2 Å³ per formula unit, formation energy -273 kJ/mol

---

SrCd6
Space group Immm (No. 71), 168 atoms in the conventional cell
Cell: a = 15.709 Å, b = 15.710 Å, c = 15.942 Å
Sr ×8 at 0.0000 0.1990 0.1891
Sr ×8 at 0.3117 0.0000 0.1958
Sr ×8 at 0.2994 0.6831 0.0000
Cd ×16 at 0.6622 0.8375 0.6647
Cd ×8 at 0.5000 0.9036 0.7598
Cd ×8 at 0.2755 0.0000 0.4094
Cd ×8 at 0.0931 0.7377 0.0000
Cd ×8 at 0.5000 0.6543 0.9041
Cd ×8 at 0.0960 0.0000 0.1549
Cd ×8 at 0.3427 0.9012 0.0000
Cd ×4 at 0.0000 0.5000 0.4139
Cd ×4 at 0.5926 0.5000 0.0000
Cd ×4 at 0.5000 0.4074 0.5000
Cd ×16 at 0.6218 0.7950 0.8434
Cd ×16 at 0.1598 0.8875 0.3003
Cd ×16 at 0.1980 0.8414 0.8853
Cd ×4 at 0.5000 0.8104 0.0000
Cd ×4 at 0.0000 0.0000 0.3101
Cd ×4 at 0.1873 0.0000 0.0000
Cd ×8 at 0.0000 0.4111 0.0860
Volume 163.9 Å³ per formula unit, formation energy -137 kJ/mol